# Relaxed crystal structures (computed, from a machine-learned potential, ±5 kJ/mol per atom)

Mg6NbZn
Space group Amm2 (No. 38), 16 atoms in the conventional cell
Cell: a = 4.854 Å, b = 6.041 Å, c = 10.916 Å
Mg ×4 at 0.5000 0.2509 0.4224; neighbours 8 Mg at 3.00–3.07 Å, 2 Zn at 3.06–3.18 Å, 2 Nb at 3.10–3.14 Å
Mg ×4 at 0.0000 0.7421 0.0842; neighbours 8 Mg at 2.92–3.23 Å, 2 Nb at 3.00 Å, 2 Zn at 3.02 Å
Mg ×2 at 0.0000 0.0000 0.3203; neighbours 2 Zn at 2.95 Å, 10 Mg at 3.01–3.23 Å
Mg ×2 at 0.0000 0.5000 0.3263; neighbours 2 Nb at 2.94 Å, 10 Mg at 3.02–3.22 Å
Nb ×2 at 0.5000 0.5000 0.1740; neighbours 10 Mg at 2.94–3.14 Å, 2 Zn at 3.02 Å
Zn ×2 at 0.5000 0.0000 0.1663; neighbours 10 Mg at 2.95–3.18 Å, 2 Nb at 3.02 Å
Volume 160.1 Å³ per formula unit, formation energy 112 kJ/mol

---

MgNd3
Space group Pm-3m (No. 221), 4 atoms in the conventional cell
Cell: a = 4.960 Å
Nd ×3 at 0.5000 0.5000 0.0000; neighbours 14 Nd at 3.51–4.96 Å, 4 Mg at 3.51 Å
Mg ×1 at 0.0000 0.0000 0.0000; neighbours 12 Nd at 3.51 Å
Volume 122.1 Å³ per formula unit, formation energy -2 kJ/mol
Same arrangement of atoms: EuTh3, Lu3Hg, La3Ag, MgLa3

---

MgNd5
Space group Amm2 (No. 38), 12 atoms in the conventional cell
Cell: a = 5.733 Å, b = 3.619 Å, c = 18.183 Å
Nd ×2 at 0.5000 0.5000 0.4966; neighbours 12 Nd at 3.52–3.65 Å
Nd ×2 at 0.5000 0.0000 0.3255; neighbours 10 Nd at 3.42–4.70 Å, 4 Mg at 3.49 Å
Nd ×2 at 0.5000 0.5000 0.1657; neighbours 12 Nd at 3.42–4.93 Å, 2 Mg at 3.55 Å
Nd ×2 at 0.0000 0.0000 0.4449; neighbours 2 Mg at 3.49 Å, 12 Nd at 3.52–4.93 Å
Nd ×2 at 0.0000 0.0000 0.1210; neighbours 2 Mg at 3.42 Å, 12 Nd at 3.49–4.70 Å
Mg ×2 at 0.0000 0.5000 0.2808; neighbours 10 Nd at 3.42–3.55 Å
Volume 188.6 Å³ per formula unit, formation energy 1 kJ/mol

---

Mg12Nd
Space group I4/mmm (No. 139), 26 atoms in the conventional cell
Cell: a = 10.231 Å, c = 5.895 Å
Nd ×2 at 0.0000 0.0000 0.0000; neighbours 20 Mg at 3.59–3.91 Å
Mg ×8 at 0.2500 0.7500 0.7500; neighbours 10 Mg at 2.95–3.13 Å, 2 Nd at 3.91 Å
Mg ×8 at 0.3511 0.0000 0.0000; neighbours 9 Mg at 3.05–3.32 Å, 1 Nd at 3.59 Å
Mg ×8 at 0.7879 0.0000 0.5000; neighbours 10 Mg at 2.98–3.32 Å, 2 Nd at 3.66 Å
Volume 308.6 Å³ per formula unit, formation energy -48 kJ/mol
Same arrangement of atoms: Mg12Pr, Be12Mo, TbZn12, TmZn12

# MgR3 in I4/mmm (No. 139): R = Ti, Ni, Cu and Zn (±1.2 kcal/mol per atom)

| compound | a (Å) | c (Å) | shortest distance from R (Å) | formation energy (kcal/mol) |
| --- | --- | --- | --- | --- |
| MgTi3 | 4.126 | 8.528 | 2.92 | 14 |
| MgNi3 | 3.669 | 7.114 | 2.55 | -3 |
| MgCu3 | 3.747 | 7.456 | 2.64 | -5 |
| MgZn3 | 4.042 | 7.941 | 2.83 | -1 |

# Relaxed crystal structures (±0.05 eV per atom)

### Mg6WZn
Space group Amm2 (No. 38), 16 atoms in the conventional cell
Cell: a = 4.841 Å, b = 5.945 Å, c = 10.648 Å
Mg ×4; neighbours 8 Mg at 2.95–3.03 Å, 2 Zn at 3.00–3.10 Å, 2 W at 3.03–3.06 Å
Mg ×4; neighbours 8 Mg at 2.84–3.20 Å, 2 W at 2.96 Å, 2 Zn at 3.01 Å
Mg ×2; neighbours 2 Zn at 2.93 Å, 10 Mg at 2.97–3.14 Å
Mg ×2; neighbours 10 Mg at 2.89–3.20 Å, 2 W at 2.90 Å
Zn ×2; neighbours 10 Mg at 2.93–3.10 Å, 2 W at 2.97 Å
W ×2; neighbours 10 Mg at 2.90–3.06 Å, 2 Zn at 2.97 Å
Volume 153.2 Å³ per formula unit, formation energy 2.35 eV per formula unit

### Mg14ZrW
Space group P-6m2 (No. 187), 16 atoms in the conventional cell
Cell: a = 6.299 Å, c = 9.952 Å
Mg ×3; neighbours 10 Mg at 3.03–3.24 Å, 2 Zr at 3.15 Å
Mg ×3; neighbours 10 Mg at 3.04–3.18 Å, 2 W at 3.15 Å
Mg ×6; neighbours 1 W at 2.96 Å, 10 Mg at 3.01–3.29 Å, 1 Zr at 3.11 Å
Mg ×2; neighbours 12 Mg at 3.03–3.16 Å
Zr ×1; neighbours 12 Mg at 3.11–3.15 Å
W ×1; neighbours 12 Mg at 2.96–3.15 Å
Volume 341.9 Å³ per formula unit, formation energy 3.05 eV per formula unit

### Mg14ZrW
Space group Amm2 (No. 38), 32 atoms in the conventional cell
Cell: a = 10.134 Å, b = 6.081 Å, c = 11.148 Å
Mg ×2; neighbours 12 Mg at 3.04–3.21 Å
Mg ×2; neighbours 12 Mg at 3.04–3.19 Å
Mg ×4; neighbours 8 Mg at 2.99–3.16 Å, 2 W at 3.14–3.21 Å, 2 Zr at 3.16–3.19 Å
Mg ×4; neighbours 12 Mg at 3.02–3.26 Å
Mg ×8; neighbours 10 Mg at 2.98–3.30 Å, 1 W at 3.01 Å, 1 Zr at 3.06 Å
Mg ×4; neighbours 11 Mg at 3.05–3.22 Å, 1 Zr at 3.08 Å
Mg ×4; neighbours 1 W at 2.92 Å, 11 Mg at 3.05–3.30 Å
Zr ×2; neighbours 2 W at 3.04 Å, 10 Mg at 3.06–3.19 Å
W ×2; neighbours 10 Mg at 2.92–3.21 Å, 2 Zr at 3.04 Å
Volume 343.5 Å³ per formula unit, formation energy 2.42 eV per formula unit

### MgY3
Space group Pmm2 (No. 25), 4 atoms in the conventional cell
Cell: a = 3.604 Å, b = 5.613 Å, c = 6.006 Å
Y ×1; neighbours 10 Y at 3.46–3.60 Å, 2 Mg at 3.46 Å
Y ×1; neighbours 4 Mg at 3.47 Å, 8 Y at 3.48–3.60 Å
Y ×1; neighbours 4 Mg at 3.44–3.56 Å, 8 Y at 3.46–3.60 Å
Mg ×1; neighbours 10 Y at 3.44–3.56 Å
Volume 121.5 Å³ per formula unit, formation energy 0.17 eV per formula unit

### Mg2Y
Space group Fd-3m (No. 227), 24 atoms in the conventional cell
Cell: a = 8.511 Å
Y ×8; neighbours 12 Mg at 3.53 Å, 4 Y at 3.69 Å
Mg ×16; neighbours 6 Mg at 3.01 Å, 6 Y at 3.53 Å
Volume 77.1 Å³ per formula unit, formation energy -0.33 eV per formula unit

### Mg2Y
Space group P-3m1 (No. 164), 6 atoms in the conventional cell
Cell: a = 5.206 Å, c = 6.474 Å
Y ×2; neighbours 11 Mg at 3.16–3.65 Å, 3 Y at 3.80 Å
Mg ×2; neighbours 5 Y at 3.16–3.31 Å, 3 Mg at 3.20 Å
Mg ×1; neighbours 6 Y at 3.22 Å, 2 Mg at 3.24 Å
Mg ×1; neighbours 8 Mg at 3.20–3.24 Å, 6 Y at 3.65 Å
Volume 76.0 Å³ per formula unit, formation energy -0.30 eV per formula unit

### MgY2
Space group C2/c (No. 15), 12 atoms in the conventional cell
Cell: a = 10.214 Å, b = 6.143 Å, c = 6.524 Å, β = 121.17 °
Y ×8; neighbours 5 Mg at 3.25–3.70 Å, 10 Y at 3.44–4.72 Å
Mg ×4; neighbours 10 Y at 3.25–3.70 Å, 2 Mg at 3.43 Å
Volume 87.6 Å³ per formula unit, formation energy 0.03 eV per formula unit

### MgY
Space group Amm2 (No. 38), 12 atoms in the conventional cell
Cell: a = 5.068 Å, b = 5.073 Å, c = 12.857 Å
Y ×2; neighbours 6 Mg at 3.31–3.43 Å, 7 Y at 3.52–3.99 Å
Y ×2; neighbours 8 Mg at 3.14–3.59 Å, 5 Y at 3.52–3.99 Å
Y ×2; neighbours 7 Mg at 3.25–4.03 Å, 6 Y at 3.58 Å
Mg ×2; neighbours 6 Y at 3.15–3.31 Å, 2 Mg at 3.23 Å
Mg ×2; neighbours 4 Mg at 3.23 Å, 9 Y at 3.43–4.03 Å
Mg ×2; neighbours 6 Y at 3.14–3.31 Å, 2 Mg at 3.23 Å
Volume 55.1 Å³ per formula unit, formation energy -0.10 eV per formula unit

# MgA3 in Fm-3m (No. 225): A = Y, Zr, Nb, Mo and Cd

MgY3: a 7.826 Å; volume per formula unit 119.8 Å³; shortest distance from A 3.39 Å; formation energy 0.27 eV per formula unit. MgZr3: a 7.070 Å; volume per formula unit 88.4 Å³; shortest distance from A 3.06 Å; formation energy 0.66 eV per formula unit. MgNb3: a 6.629 Å; volume per formula unit 72.8 Å³; shortest distance from A 2.87 Å; formation energy 1.17 eV per formula unit. MgMo3: a 6.333 Å; volume per formula unit 63.5 Å³; shortest distance from A 2.74 Å; formation energy 1.75 eV per formula unit. MgCd3: a 6.940 Å; volume per formula unit 83.6 Å³; shortest distance from A 3.00 Å; formation energy 0.02 eV per formula unit.

# Mg41J5 in I4/m (No. 87): J = La, Ce, Pr and Nd (±5 kJ/mol per atom)

- Mg41La5: a 14.746 Å, c 10.383 Å, J–Mg distance 3.42 Å, formation energy from the elements -380 kJ/mol
- Mg41Ce5: a 14.699 Å, c 10.349 Å, J–Mg distance 3.41 Å, formation energy from the elements -291 kJ/mol
- Mg41Pr5: a 14.666 Å, c 10.325 Å, J–Mg distance 3.40 Å, formation energy from the elements -289 kJ/mol
- Mg41Nd5: a 14.647 Å, c 10.311 Å, J–Mg distance 3.40 Å, formation energy from the elements -258 kJ/mol

# Mg2R in Fd-3m (No. 227): R = La, Ce, Pr, Nd, Pm, Sm and Dy (±0.05 eV per atom)

- Mg2La: a 8.746 Å, volume per formula unit 83.6 Å³, energy of formation -0.43 eV per formula unit
- Mg2Ce: a 8.674 Å, volume per formula unit 81.6 Å³, energy of formation -0.34 eV per formula unit
- Mg2Pr: a 8.632 Å, volume per formula unit 80.4 Å³, energy of formation -0.38 eV per formula unit
- Mg2Nd: a 8.611 Å, volume per formula unit 79.8 Å³, energy of formation -0.35 eV per formula unit
- Mg2Pm: a 8.596 Å, volume per formula unit 79.4 Å³, energy of formation -0.34 eV per formula unit
- Mg2Sm: a 8.588 Å, volume per formula unit 79.2 Å³, energy of formation -0.34 eV per formula unit
- Mg2Dy: a 8.491 Å, volume per formula unit 76.5 Å³, energy of formation -0.29 eV per formula unit